# Crystal structures (calculated, machine-learned potential, ±5 kJ/mol per atom)

### H2PNO2
Space group P-1 (No. 2), 12 atoms in the conventional cell
Cell: a = 4.380 Å, b = 5.582 Å, c = 6.346 Å, α = 71.49 °, β = 88.06 °, γ = 81.05 °
P ×2 at 0.8237 0.8183 0.7612; neighbours 2 H at 1.39 Å, 2 O at 1.47–1.66 Å
H ×2 at 0.3226 0.1885 0.4265; neighbours 1 P at 1.39 Å
H ×2 at 0.6968 0.6614 0.9480; neighbours 1 P at 1.39 Å
N ×2 at 0.1876 0.7049 0.2881; neighbours 1 O at 1.32 Å
O ×2 at 0.1627 0.7902 0.7522; neighbours 1 P at 1.47 Å
O ×2 at 0.3384 0.9012 0.2157; neighbours 1 N at 1.32 Å, 1 P at 1.66 Å
Volume 72.7 Å³ per formula unit, formation energy -102 kJ/mol

### H24P6N6O19
Space group R-3 (No. 148), 165 atoms in the conventional cell
Cell: a = 15.313 Å, c = 7.446 Å
P ×18 at 0.2787 0.8136 0.5993; neighbours 4 O at 1.48–1.61 Å
H ×18 at 0.3937 0.0155 0.7343; neighbours 1 N at 1.03 Å
H ×18 at 0.4558 0.5132 0.3206; neighbours 1 N at 1.02 Å
H ×18 at 0.2423 0.0636 0.5437; neighbours 1 N at 1.03 Å
H ×18 at 0.1979 0.1958 0.6512; neighbours 1 N at 1.03 Å
N ×18 at 0.2572 0.0566 0.4111; neighbours 4 H at 1.02 Å
O ×18 at 0.2335 0.7779 0.4191; neighbours 1 P at 1.48 Å
O ×18 at 0.2779 0.9018 0.6803; neighbours 1 P at 1.48 Å
O ×18 at 0.5598 0.3901 0.4100; neighbours 2 P at 1.60 Å
O ×3 at 0.3333 0.6667 0.1667
Volume 504.0 Å³ per formula unit, formation energy -6845 kJ/mol

### H4PNO3
Space group Cmce (No. 64), 144 atoms in the conventional cell
Cell: a = 10.310 Å, b = 10.756 Å, c = 12.600 Å
P ×8 at 0.0000 0.9625 0.6482; neighbours 4 O at 1.47–1.61 Å
P ×8 at 0.7862 0.0000 0.5000; neighbours 4 O at 1.48–1.60 Å
H ×8 at 0.0000 0.6303 0.3869; neighbours 1 N at 1.03 Å
H ×8 at 0.0000 0.7735 0.4319; neighbours 1 N at 1.03 Å
H ×16 at 0.9186 0.6604 0.4996; neighbours 1 N at 1.03 Å
H ×16 at 0.1677 0.2820 0.7495; neighbours 1 N at 1.03 Å
H ×16 at 0.2526 0.1731 0.6830; neighbours 1 N at 1.03 Å
N ×8 at 0.2500 0.2285 0.7500; neighbours 4 H at 1.03 Å
N ×8 at 0.0000 0.6819 0.4555; neighbours 4 H at 1.03 Å
O ×8 at 0.0000 0.0987 0.6615; neighbours 1 P at 1.47 Å
O ×8 at 0.0000 0.8758 0.7398; neighbours 1 P at 1.48 Å
O ×16 at 0.7127 0.0901 0.5659; neighbours 1 P at 1.48 Å
O ×16 at 0.8810 0.9193 0.5735; neighbours 2 P at 1.60 Å
Volume 87.3 Å³ per formula unit, formation energy -1180 kJ/mol

### H6PN2O2
Space group P2_1/c (No. 14), 44 atoms in the conventional cell
Cell: a = 7.642 Å, b = 8.133 Å, c = 7.069 Å, β = 116.66 °
P ×4 at 0.6327 0.4688 0.1426; neighbours 2 O at 1.50–1.52 Å, 1 N at 1.66 Å, 1 P at 2.18 Å
H ×4 at 0.5695 0.1939 0.1646; neighbours 1 N at 1.02 Å
H ×4 at 0.6959 0.2233 0.0286; neighbours 1 N at 1.01 Å
H ×4 at 0.2043 0.4106 0.1427; neighbours 1 N at 1.03 Å
H ×4 at 0.2592 0.4350 0.4026; neighbours 1 N at 1.03 Å
H ×4 at 0.0254 0.4397 0.2144; neighbours 1 N at 1.03 Å
H ×4 at 0.1559 0.2614 0.2791; neighbours 1 N at 1.03 Å
N ×4 at 0.6700 0.2675 0.1480; neighbours 2 H at 1.01 Å, 1 P at 1.66 Å
N ×4 at 0.1612 0.3866 0.2584; neighbours 4 H at 1.03 Å
O ×4 at 0.5978 0.5140 0.3290; neighbours 1 P at 1.50 Å
O ×4 at 0.8016 0.5511 0.1219; neighbours 1 P at 1.52 Å
Volume 98.2 Å³ per formula unit, formation energy -941 kJ/mol